Relaxed crystal structures (calculated, ±0.7 kcal/mol per atom)

CaTa5P9O36
Space group P3c1 (No. 158), 102 atoms in the conventional cell
Cell: a = 8.671 Å, c = 22.316 Å
Ca ×2; neighbours 6 O at 2.24–2.27 Å
Ta ×2; neighbours 6 O at 1.92–1.98 Å
Ta ×2; neighbours 6 O at 1.96 Å
Ta ×2; neighbours 6 O at 1.95–1.98 Å
Ta ×2; neighbours 6 O at 1.91–1.99 Å
Ta ×2; neighbours 6 O at 1.91–2.02 Å
P ×6; neighbours 4 O at 1.46–1.56 Å
P ×6; neighbours 4 O at 1.46–1.56 Å
P ×6; neighbours 4 O at 1.52–1.53 Å
O ×6; neighbours 1 P at 1.55 Å, 1 Ta at 1.92 Å
O ×6; neighbours 1 P at 1.54 Å, 1 Ta at 1.97 Å
O ×6; neighbours 1 P at 1.46 Å, 1 Ca at 2.27 Å
O ×6; neighbours 1 P at 1.56 Å, 1 Ta at 1.95 Å
O ×6; neighbours 1 P at 1.52 Å, 1 Ta at 1.99 Å
O ×6; neighbours 1 P at 1.52 Å, 1 Ta at 2.02 Å
O ×6; neighbours 1 P at 1.53 Å, 1 Ta at 1.98 Å
O ×6; neighbours 1 P at 1.55 Å, 1 Ta at 1.96 Å
O ×6; neighbours 1 P at 1.46 Å, 1 Ca at 2.24 Å
O ×6; neighbours 1 P at 1.53 Å, 1 Ta at 1.98 Å
O ×6; neighbours 1 P at 1.56 Å, 1 Ta at 1.91 Å
O ×6; neighbours 1 P at 1.56 Å, 1 Ta at 1.91 Å
Volume 726.6 Å³ per formula unit, formation energy -3272 kcal/mol
Same arrangement of atoms: MgNb5P9O36

CaTiTaP3O12
Space group R3c (No. 161), 108 atoms in the conventional cell
Cell: a = 8.741 Å, c = 21.633 Å
Ca ×6; neighbours 6 O at 2.35–2.41 Å
Ta ×6; neighbours 6 O at 1.99–2.08 Å
Ti ×6; neighbours 6 O at 1.98–2.08 Å
P ×18; neighbours 4 O at 1.51–1.55 Å
O ×18; neighbours 1 P at 1.54 Å, 1 Ta at 1.99 Å
O ×18; neighbours 1 P at 1.52 Å, 1 Ti at 2.08 Å, 1 Ca at 2.35 Å
O ×18; neighbours 1 P at 1.55 Å, 1 Ta at 2.08 Å, 1 Ca at 2.41 Å
O ×18; neighbours 1 P at 1.51 Å, 1 Ti at 1.98 Å
Volume 238.6 Å³ per formula unit, formation energy -1189 kcal/mol
Same arrangement of atoms: CdFeTiP3O12, NaMgAlS3O12, NaZnInS3O12, CaCuTiP3O12

CaTb4P4O16
Space group P1 (No. 1), 25 atoms in the conventional cell
Cell: a = 6.426 Å, b = 6.492 Å, c = 8.355 Å, α = 94.86 °, β = 105.23 °, γ = 102.02 °
Ca ×1; neighbours 7 O at 2.21–3.02 Å
Tb ×1; neighbours 6 O at 2.12–2.74 Å
Tb ×1; neighbours 7 O at 2.26–2.52 Å
Tb ×1; neighbours 8 O at 2.25–2.91 Å
Tb ×1; neighbours 8 O at 2.16–3.14 Å
P ×1; neighbours 3 O at 1.58–1.62 Å
P ×1; neighbours 4 O at 1.51–1.57 Å
P ×1; neighbours 4 O at 1.52–1.54 Å
P ×1; neighbours 4 O at 1.51–1.56 Å
O ×1; neighbours 2 Tb at 2.12–2.16 Å, 1 Ca at 2.21 Å
O ×1; neighbours 1 P at 1.53 Å, 2 Tb at 2.33–2.45 Å
O ×1; neighbours 1 P at 1.53 Å, 1 Ca at 2.33 Å, 2 Tb at 2.56–2.74 Å
O ×1; neighbours 1 P at 1.51 Å, 1 Tb at 2.29 Å
O ×1; neighbours 1 P at 1.58 Å, 2 Tb at 2.27–2.35 Å
O ×1; neighbours 1 P at 1.57 Å, 2 Tb at 2.39 Å, 1 Ca at 2.98 Å
O ×1; neighbours 1 P at 1.54 Å, 3 Tb at 2.32–2.91 Å
O ×1; neighbours 1 P at 1.55 Å, 1 Tb at 2.27 Å, 1 Ca at 2.33 Å
O ×1; neighbours 1 P at 1.62 Å, 2 Tb at 2.41–2.52 Å, 1 Ca at 3.02 Å
O ×1; neighbours 1 P at 1.54 Å, 1 Tb at 2.26 Å, 1 Ca at 2.50 Å
O ×1; neighbours 1 P at 1.54 Å, 3 Tb at 2.34–3.14 Å
O ×1; neighbours 1 P at 1.56 Å, 2 Tb at 2.31–2.44 Å
O ×1; neighbours 1 P at 1.60 Å, 1 Tb at 2.35 Å, 1 Ca at 2.38 Å
O ×1; neighbours 1 P at 1.51 Å, 1 Tb at 2.25 Å
O ×1; neighbours 1 P at 1.52 Å, 2 Tb at 2.34–2.55 Å
O ×1; neighbours 1 P at 1.54 Å, 2 Tb at 2.25–2.47 Å
Volume 325.3 Å³ per formula unit, formation energy -1859 kcal/mol

CaTiP4O12
Space group C2/c (No. 15), 72 atoms in the conventional cell
Cell: a = 12.292 Å, b = 8.709 Å, c = 10.179 Å, β = 119.34 °
Ca ×4; neighbours 6 O at 2.25–2.42 Å
Ti ×4; neighbours 6 O at 2.11–2.21 Å
P ×8; neighbours 4 O at 1.47–1.59 Å
P ×8; neighbours 4 O at 1.46–1.60 Å
O ×8; neighbours 2 P at 1.59 Å
O ×8; neighbours 2 P at 1.59 Å
O ×8; neighbours 1 P at 1.47 Å, 1 Ti at 2.11 Å
O ×8; neighbours 1 P at 1.50 Å, 1 Ti at 2.21 Å, 1 Ca at 2.33 Å
O ×8; neighbours 1 P at 1.50 Å, 1 Ti at 2.18 Å, 1 Ca at 2.42 Å
O ×8; neighbours 1 P at 1.46 Å, 1 Ca at 2.25 Å
Volume 237.5 Å³ per formula unit, formation energy -1112 kcal/mol

---

Relaxed crystal structures (±0.03 eV/atom)

CaTi3P3O13
Space group P2_1/m (No. 11), 40 atoms in the conventional cell
Cell: a = 7.499 Å, b = 6.437 Å, c = 10.280 Å, β = 99.41 °
Ca ×2 at 0.6541 0.2500 0.1922
Ti ×2 at 0.3470 0.7500 0.2056
Ti ×2 at 0.7903 0.7500 0.4321
Ti ×2 at 0.0000 0.0000 0.0000
P ×2 at 0.2287 0.7500 0.4968
P ×2 at 0.7429 0.7500 0.7610
P ×2 at 0.3247 0.2500 0.8887
O ×2 at 0.3664 0.2500 0.7462
O ×4 at 0.7459 0.0625 0.4098
O ×2 at 0.7918 0.7500 0.6245
O ×4 at 0.2174 0.0526 0.9057
O ×2 at 0.6378 0.2500 0.5990
O ×2 at 0.8828 0.2500 0.9066
O ×2 at 0.0350 0.7500 0.4165
O ×4 at 0.6271 0.5645 0.7879
O ×2 at 0.5148 0.2500 0.9679
O ×2 at 0.0788 0.2500 0.1359
Volume 244.8 Å³ per formula unit, formation energy -2.968 eV/atom

---

CaTi2P2O8
Space group C2/c (No. 15), 104 atoms in the conventional cell
Cell: a = 16.839 Å, b = 4.978 Å, c = 17.348 Å, β = 117.00 °
Ca ×8 at 0.1550 0.3436 0.6500
Ti ×8 at 0.4050 0.7637 0.5403
Ti ×4 at 0.2500 0.2500 0.5000
Ti ×4 at 0.5000 0.1872 0.2500
P ×8 at 0.2770 0.7788 0.6331
P ×8 at 0.4888 0.2861 0.8871
O ×8 at 0.7588 0.9356 0.3929
O ×8 at 0.0629 0.7142 0.5622
O ×8 at 0.5899 0.2500 0.9466
O ×8 at 0.7804 0.4077 0.4442
O ×8 at 0.4520 0.1040 0.8084
O ×8 at 0.4731 0.4123 0.3610
O ×8 at 0.6272 0.2402 0.3545
O ×8 at 0.7683 0.8189 0.2114
Volume 162.0 Å³ per formula unit, formation energy -2.775 eV/atom